# Crystal structure (calculated, ±0.05 eV per atom)

HoMn4Al8
Space group I4/mmm (No. 139), 26 atoms in the conventional cell
Cell: a = 8.794 Å, c = 5.183 Å
Ho ×2 at 0.5000 0.5000 0.5000; neighbours 12 Al at 2.98–3.26 Å, 8 Mn at 3.37 Å
Mn ×8 at 0.2500 0.2500 0.7500; neighbours 8 Al at 2.56–2.67 Å, 2 Mn at 2.59 Å, 2 Ho at 3.37 Å
Al ×8 at 0.5000 0.8384 0.5000; neighbours 4 Mn at 2.67 Å, 5 Al at 2.78–2.84 Å, 1 Ho at 2.98 Å
Al ×8 at 0.5000 0.2756 0.0000; neighbours 4 Mn at 2.56 Å, 6 Al at 2.78–2.81 Å, 2 Ho at 3.26 Å
Volume 200.4 Å³ per formula unit, formation energy -4.44 eV per formula unit
Same arrangement of atoms: PrMn4Al8, HoCr4Al8, TmCr4Al8, ErCr4Al8


# Polymorphs of HoFeAl (±7 meV/atom)

1) Amm2, 53.5 Å³ per formula unit, relative energy 0 meV/atom; a = 8.563 Å, b = 5.362 Å, c = 9.326 Å
   Ho (0.185, 0.000, 0.667): 7 Fe at 3.08–3.17 Å, 5 Al at 3.11 Å, 4 Ho at 3.17–3.27 Å
   Ho (0.302, 0.500, 0.837): 5 Fe at 3.02–3.24 Å, 7 Al at 3.04–3.20 Å, 4 Ho at 3.24–3.40 Å
   Al (0.000, 0.500, 0.664): 6 Fe at 2.60–2.75 Å, 6 Ho at 3.04–3.11 Å
   Al (0.500, 0.745, 0.583): 4 Al at 2.63–2.73 Å, 2 Fe at 2.72 Å, 6 Ho at 3.12–3.20 Å
   Al (0.500, 0.000, 0.836): 4 Al at 2.65–2.73 Å, 2 Fe at 2.67 Å, 6 Ho at 3.12–3.17 Å
   Fe (0.240, 0.000, 0.994): 2 Fe at 2.53 Å, 4 Al at 2.60–2.72 Å, 6 Ho at 3.08–3.24 Å
   Fe (0.000, 0.754, 0.920): 4 Fe at 2.53–2.73 Å, 2 Al at 2.63–2.75 Å, 6 Ho at 3.02–3.13 Å

2) Amm2, 53.4 Å³ per formula unit, relative energy 0 meV/atom; a = 8.688 Å, b = 5.364 Å, c = 9.164 Å
   Ho (0.305, 0.000, 0.334): 5 Fe at 3.02–3.17 Å, 7 Al at 3.12–3.17 Å, 4 Ho at 3.27–3.39 Å
   Ho (0.177, 0.000, 0.669): 5 Al at 3.04–3.19 Å, 7 Fe at 3.05–3.19 Å, 4 Ho at 3.08–3.27 Å
   Al (0.237, 0.000, 0.995): 4 Fe at 2.61–2.72 Å, 2 Al at 2.79 Å, 6 Ho at 3.04–3.16 Å
   Al (0.500, 0.246, 0.588): 2 Fe at 2.61–2.69 Å, 4 Al at 2.64–2.79 Å, 6 Ho at 3.13–3.19 Å
   Fe (0.500, 0.000, 0.834): 6 Al at 2.61–2.72 Å, 6 Ho at 3.17–3.19 Å
   Fe (0.000, 0.765, 0.411): 4 Fe at 2.52–2.84 Å, 2 Al at 2.62 Å, 6 Ho at 3.02–3.09 Å
   Fe (0.000, 0.000, 0.171): 4 Fe at 2.54–2.77 Å, 2 Al at 2.61 Å, 6 Ho at 3.04–3.09 Å


# Polymorphs of HoNi4Al (±4 kJ/mol)

A) P-6m2, 84.1 Å³ per formula unit, relative energy 37.7 kJ/mol; a = 5.017 Å, c = 3.857 Å
   Ho (0.667, 0.333, 0.000): 15 Ni at 2.90–3.16 Å, 3 Al at 2.90 Å, 2 Ho at 3.86 Å
   Al (0.000, 0.000, 0.000): 9 Ni at 2.42–2.90 Å, 3 Ho at 2.90 Å
   Ni (0.333, 0.667, 0.000): 6 Ni at 2.40 Å, 3 Al at 2.90 Å, 3 Ho at 2.90 Å
   Ni (0.169, 0.337, 0.500): 6 Ni at 2.40–2.54 Å, 2 Al at 2.42 Å, 4 Ho at 3.16 Å
B) Cmmm, 83.4 Å³ per formula unit, relative energy 0.0 kJ/mol; a = 4.970 Å, b = 8.371 Å, c = 4.009 Å
   Ho (0.000, 0.000, 0.000): 14 Ni at 2.77–3.15 Å, 4 Al at 3.19 Å, 2 Ho at 4.01 Å
   Al (0.500, 0.000, 0.500): 8 Ni at 2.43–2.45 Å, 4 Ho at 3.19 Å
   Ni (0.500, 0.831, 0.000): 2 Al at 2.45 Å, 7 Ni at 2.45–2.83 Å, 3 Ho at 2.77–2.86 Å
   Ni (0.750, 0.250, 0.500): 2 Al at 2.43 Å, 6 Ni at 2.45–2.49 Å, 4 Ho at 3.15 Å


# Crystal structures (±5 kJ/mol per atom)

HoCu4Al
Space group P-6m2 (No. 187), 6 atoms in the conventional cell
Cell: a = 5.117 Å, c = 4.036 Å
Ho ×1 at 0.3333 0.6667 0.5000; neighbours 15 Cu at 2.95–3.26 Å, 3 Al at 2.95 Å, 2 Ho at 4.04 Å
Al ×1 at 0.6667 0.3333 0.5000; neighbours 9 Cu at 2.50–2.95 Å, 3 Ho at 2.95 Å
Cu ×1 at 0.0000 0.0000 0.5000; neighbours 6 Cu at 2.50 Å, 3 Ho at 2.95 Å, 3 Al at 2.95 Å
Cu ×3 at 0.3318 0.1659 0.0000; neighbours 6 Cu at 2.50–2.57 Å, 2 Al at 2.50 Å, 4 Ho at 3.26 Å
Volume 91.5 Å³ per formula unit, formation energy -140 kJ/mol
Same arrangement of atoms: TbNi4Al, ErNi4Al, DyNi4Al, SmCu4Al

Mn9Al8Fe3Si12O48
Space group C2 (No. 5), 160 atoms in the conventional cell
Cell: a = 16.315 Å, b = 11.541 Å, c = 11.531 Å, β = 134.92 °
Mn ×2 at 0.5000 0.8754 0.5000; neighbours 8 O at 2.24–2.39 Å
Mn ×4 at 0.3748 0.7494 0.1241; neighbours 8 O at 2.24–2.39 Å
Mn ×4 at 0.7499 0.4998 0.6250; neighbours 8 O at 2.24–2.39 Å
Mn ×2 at 0.0000 0.8751 0.5000; neighbours 8 O at 2.23–2.39 Å
Mn ×2 at 0.5000 0.1249 0.0000; neighbours 8 O at 2.24–2.39 Å
Mn ×4 at 0.1251 0.7502 0.3751; neighbours 8 O at 2.23–2.39 Å
Al ×4 at 0.0003 0.4998 0.7496; neighbours 6 O at 1.88 Å
Al ×4 at 0.5003 0.5005 0.7514; neighbours 6 O at 1.88 Å
Al ×4 at 0.7501 0.7506 0.7508; neighbours 6 O at 1.88 Å
Al ×4 at 0.7497 0.7491 0.2490; neighbours 6 O at 1.88 Å
Fe ×4 at 0.2505 0.5005 0.8753; neighbours 8 O at 2.21–2.38 Å
Fe ×2 at 0.0000 0.1247 0.0000; neighbours 8 O at 2.21–2.38 Å
Si ×4 at 0.7502 1.0000 0.6260; neighbours 4 O at 1.63 Å
Si ×2 at 0.0000 0.3741 0.0000; neighbours 4 O at 1.63 Å
Si ×2 at 0.5000 0.6251 0.5000; neighbours 4 O at 1.63 Å
Si ×4 at 0.1246 0.7500 0.8747; neighbours 4 O at 1.63 Å
Si ×4 at 0.7502 0.5000 0.8762; neighbours 4 O at 1.63 Å
Si ×2 at 0.0000 0.6253 0.5000; neighbours 4 O at 1.63 Å
Si ×2 at 0.0000 0.8755 0.0000; neighbours 4 O at 1.63 Å
Si ×4 at 0.8748 0.2500 0.6250; neighbours 4 O at 1.63 Å
O ×4 at 0.5479 0.9643 0.1459; neighbours 1 Si at 1.63 Å, 1 Al at 1.89 Å, 2 Mn at 2.24–2.39 Å
O ×4 at 0.5480 0.5351 0.4497; neighbours 1 Si at 1.63 Å, 1 Al at 1.89 Å, 2 Mn at 2.24–2.39 Å
O ×4 at 0.0345 0.6521 0.8332; neighbours 1 Si at 1.63 Å, 1 Al at 1.89 Å, 2 Mn at 2.24–2.38 Å
O ×4 at 0.0347 0.8480 0.7367; neighbours 1 Si at 1.63 Å, 1 Al at 1.89 Å, 2 Mn at 2.23–2.38 Å
O ×4 at 0.8478 0.9516 0.6333; neighbours 1 Si at 1.63 Å, 1 Al at 1.89 Å, 2 Mn at 2.24–2.38 Å
O ×4 at 0.6523 0.0481 0.4379; neighbours 1 Si at 1.63 Å, 1 Al at 1.89 Å, 2 Mn at 2.24–2.39 Å
O ×4 at 0.4506 0.0354 0.3531; neighbours 1 Si at 1.63 Å, 1 Al at 1.88 Å, 1 Mn at 2.24 Å, 1 Fe at 2.38 Å
O ×4 at 0.9511 0.9668 0.0478; neighbours 1 Si at 1.63 Å, 1 Al at 1.88 Å, 2 Fe at 2.21–2.37 Å
O ×4 at 0.9648 0.3476 0.6659; neighbours 1 Si at 1.63 Å, 1 Al at 1.89 Å, 2 Mn at 2.25–2.38 Å
O ×4 at 0.4643 0.6523 0.7642; neighbours 1 Si at 1.63 Å, 1 Al at 1.89 Å, 1 Mn at 2.24 Å, 1 Fe at 2.37 Å
O ×4 at 0.6530 0.5480 0.8702; neighbours 1 Si at 1.63 Å, 1 Al at 1.89 Å, 1 Fe at 2.21 Å, 1 Mn at 2.38 Å
O ×4 at 0.3472 0.9519 0.0642; neighbours 1 Si at 1.63 Å, 1 Al at 1.89 Å, 1 Fe at 2.22 Å, 1 Mn at 2.39 Å
O ×4 at 0.7856 0.7003 0.1330; neighbours 1 Si at 1.63 Å, 1 Al at 1.89 Å, 1 Mn at 2.24 Å, 1 Fe at 2.36 Å
O ×4 at 0.7856 0.7997 0.9382; neighbours 1 Si at 1.63 Å, 1 Al at 1.88 Å, 1 Mn at 2.25 Å, 1 Fe at 2.37 Å
O ×4 at 0.5978 0.7148 0.6467; neighbours 1 Si at 1.63 Å, 1 Al at 1.89 Å, 2 Mn at 2.24–2.38 Å
O ×4 at 0.9029 0.2830 0.9512; neighbours 1 Si at 1.63 Å, 1 Al at 1.89 Å, 1 Fe at 2.21 Å, 1 Mn at 2.37 Å
O ×4 at 0.2979 0.9031 0.3307; neighbours 1 Si at 1.63 Å, 1 Al at 1.89 Å, 1 Fe at 2.21 Å, 1 Mn at 2.39 Å
O ×4 at 0.7013 0.5969 0.2345; neighbours 1 Si at 1.63 Å, 1 Al at 1.88 Å, 2 Fe at 2.21–2.38 Å
O ×4 at 0.7153 0.7983 0.3671; neighbours 1 Si at 1.63 Å, 1 Al at 1.89 Å, 2 Mn at 2.23–2.38 Å
O ×4 at 0.7151 0.7020 0.5632; neighbours 1 Si at 1.63 Å, 1 Al at 1.89 Å, 2 Mn at 2.23–2.39 Å
O ×4 at 0.9023 0.7853 0.8540; neighbours 1 Si at 1.63 Å, 1 Al at 1.89 Å, 2 Mn at 2.24–2.38 Å
O ×4 at 0.0979 0.7154 0.5494; neighbours 1 Si at 1.63 Å, 1 Al at 1.89 Å, 2 Mn at 2.23–2.38 Å
O ×4 at 0.7017 0.0979 0.1660; neighbours 1 Si at 1.63 Å, 1 Al at 1.89 Å, 2 Mn at 2.24–2.39 Å
O ×4 at 0.7976 0.9020 0.2618; neighbours 1 Si at 1.63 Å, 1 Al at 1.89 Å, 2 Mn at 2.24–2.39 Å
Volume 768.6 Å³ per formula unit, formation energy -22600 kJ/mol

Na4CaHf3P6O24
Space group P1 (No. 1), 114 atoms in the conventional cell
Cell: a = 8.927 Å, b = 8.938 Å, c = 22.296 Å, α = 89.98 °, β = 89.95 °, γ = 60.15 °
Na: neighbours 5 to 9 O at 2.25–3.04 Å
Ca: neighbours 6 O at 2.17–2.43 Å
Hf: neighbours 6 O at 2.01–2.15 Å
P: neighbours 4 O at 1.49–1.57 Å
O: neighbours 1 P at 1.49–1.57 Å, 0 to 1 Ca at 2.17–2.43 Å, 0 to 3 Na at 2.25–3.04 Å, 0 to 1 Hf at 2.01–2.15 Å
Volume 514.3 Å³ per formula unit, formation energy -10955 kJ/mol

Y3C4
Space group P4/mnc (No. 128), 70 atoms in the conventional cell
Cell: a = 8.067 Å, c = 15.966 Å
Y ×2 at 0.0000 0.0000 0.5000; neighbours 6 C at 2.52–2.60 Å, 12 Y at 3.40–3.64 Å
Y ×4 at 0.0000 0.0000 0.1870; neighbours 10 C at 2.34–3.24 Å, 12 Y at 3.62–3.91 Å
Y ×8 at 0.2012 0.4038 0.5000; neighbours 7 C at 2.47–2.77 Å, 12 Y at 3.47–3.91 Å
Y ×16 at 0.2888 0.0999 0.3530; neighbours 8 C at 2.35–3.28 Å, 11 Y at 3.40–4.70 Å
C ×4 at 0.0000 0.0000 0.9593; neighbours 1 C at 1.30 Å, 5 Y at 2.34–2.61 Å
C ×4 at 0.0000 0.0000 0.3423; neighbours 6 Y at 2.47–2.52 Å
C ×8 at 0.1063 0.6954 0.5000; neighbours 6 Y at 2.35–2.61 Å
C ×16 at 0.1936 0.4027 0.3267; neighbours 1 C at 1.34 Å, 6 Y at 2.57–3.28 Å
C ×8 at 0.1494 0.3506 0.2500; neighbours 2 C at 1.34 Å, 6 Y at 2.65–3.24 Å
Volume 103.9 Å³ per formula unit, formation energy -323 kJ/mol
Same arrangement of atoms: Dy3C4, Er3C4

Zn7P10
Space group Fdd2 (No. 43), 136 atoms in the conventional cell
Cell: a = 21.591 Å, b = 26.031 Å, c = 4.362 Å
Zn ×16 at 0.1202 0.0785 0.2313; neighbours 4 P at 2.38–2.49 Å
Zn ×16 at 0.0007 0.2979 0.0343; neighbours 4 P at 2.39–2.69 Å, 1 Zn at 2.80 Å
Zn ×8 at 0.5000 0.5000 0.0029; neighbours 4 P at 2.41 Å
Zn ×16 at 0.3627 0.0389 0.0888; neighbours 4 P at 2.35–2.70 Å, 1 Zn at 2.80 Å
P ×16 at 0.1694 0.0018 0.0431; neighbours 5 Zn at 2.35–2.70 Å
P ×16 at 0.0442 0.0598 0.6408; neighbours 2 P at 2.18–2.19 Å, 2 Zn at 2.41–2.47 Å
P ×16 at 0.2091 0.1890 0.6173; neighbours 2 P at 2.15–2.19 Å, 2 Zn at 2.37–2.41 Å
P ×16 at 0.2991 0.1194 0.1552; neighbours 2 P at 2.18–2.20 Å, 3 Zn at 2.49–2.69 Å
P ×16 at 0.2141 0.1127 0.4315; neighbours 2 P at 2.15–2.20 Å, 2 Zn at 2.38–2.41 Å
Volume 306.5 Å³ per formula unit, formation energy -381 kJ/mol

Cs
Space group I4/mmm (No. 139), 2 atoms in the conventional cell
Cell: a = 6.064 Å, c = 5.867 Å
Cs ×2 at 0.5000 0.5000 0.0000; neighbours 14 Cs at 5.20–6.06 Å
Volume 107.9 Å³ per formula unit, formation energy 0 kJ/mol
Same arrangement of atoms: Sr


# Crystal structure

### HoNi3Al8
Space group Cm (No. 8), 24 atoms in the conventional cell
Cell: a = 15.232 Å, b = 4.075 Å, c = 6.359 Å, β = 93.99 °
Ho ×2 at 0.8795 0.0000 0.2260; neighbours 13 Al at 2.98–3.35 Å, 5 Ni at 3.16–3.68 Å, 2 Ho at 4.08 Å
Al ×2 at 0.5773 0.5000 0.3085; neighbours 2 Ni at 2.32–2.36 Å, 6 Al at 2.65–2.96 Å, 1 Ho at 3.02 Å
Al ×2 at 0.9428 0.0000 0.7320; neighbours 2 Ni at 2.26–2.39 Å, 4 Al at 2.73–2.81 Å, 2 Ho at 3.29–3.35 Å
Al ×2 at 0.5071 0.0000 0.5022; neighbours 6 Al at 2.65–2.96 Å, 2 Ho at 3.25 Å
Al ×2 at 0.5022 0.0000 0.0110; neighbours 2 Ni at 2.42 Å, 6 Al at 2.79–2.99 Å, 2 Ho at 3.14 Å
Al ×2 at 0.6901 0.0000 0.4321; neighbours 3 Ni at 2.35–2.55 Å, 6 Al at 2.74–2.88 Å, 1 Ho at 3.25 Å
Al ×2 at 0.8139 0.5000 0.5230; neighbours 3 Ni at 2.37–2.43 Å, 4 Al at 2.52–2.96 Å, 2 Ho at 3.00 Å
Al ×2 at 0.6840 0.0000 0.9784; neighbours 5 Ni at 2.41–2.58 Å, 4 Al at 2.79–2.88 Å, 1 Ho at 3.27 Å
Al ×2 at 0.8072 0.5000 0.9184; neighbours 3 Ni at 2.34–2.39 Å, 4 Al at 2.52–2.99 Å, 2 Ho at 2.98 Å
Ni ×2 at 0.7209 0.5000 0.2082; neighbours 7 Al at 2.32–2.55 Å, 1 Ni at 2.65 Å, 2 Ho at 3.16 Å
Ni ×2 at 0.7940 0.0000 0.7228; neighbours 7 Al at 2.26–2.43 Å, 2 Ho at 3.37–3.50 Å
Ni ×2 at 0.5806 0.5000 0.9375; neighbours 6 Al at 2.36–2.58 Å, 1 Ni at 2.65 Å, 1 Ho at 3.68 Å
Volume 196.9 Å³ per formula unit, formation energy −427 kJ/mol


# Polymorphs of HoNiAl (±1.9 kJ/mol)

1) Amm2, 51.5 Å³ per formula unit, energy above the lowest 20.1 kJ/mol; a = 8.421 Å, b = 5.350 Å, c = 9.154 Å
   Ho (0.296, 0.000, 0.333): 5 Ni at 2.92–3.18 Å, 7 Al at 3.10–3.17 Å, 4 Ho at 3.23–3.44 Å
   Ho (0.177, 0.000, 0.669): 4 Ho at 2.98–3.23 Å, 7 Ni at 3.02–3.11 Å, 5 Al at 3.04–3.15 Å
   Al (0.238, 0.000, 0.996): 4 Ni at 2.53–2.66 Å, 2 Al at 2.72 Å, 6 Ho at 3.04–3.15 Å
   Al (0.500, 0.245, 0.587): 2 Ni at 2.61–2.69 Å, 4 Al at 2.62–2.72 Å, 6 Ho at 3.11–3.17 Å
   Ni (0.500, 0.000, 0.833): 6 Al at 2.61–2.69 Å, 6 Ho at 3.11–3.18 Å
   Ni (0.000, 0.753, 0.415): 2 Al at 2.53 Å, 4 Ni at 2.64–2.71 Å, 6 Ho at 2.92–3.06 Å
   Ni (0.000, 0.000, 0.166): 2 Al at 2.53 Å, 4 Ni at 2.64–2.66 Å, 6 Ho at 2.93–3.06 Å

2) P-62m, 53.1 Å³ per formula unit, energy above the lowest 0.0 kJ/mol; a = 6.994 Å, c = 3.759 Å
   Ho (0.000, 0.583, 0.000): 5 Ni at 2.82–2.92 Å, 6 Al at 3.06–3.15 Å, 6 Ho at 3.64–3.76 Å
   Al (0.238, 0.000, 0.500): 4 Ni at 2.51–2.73 Å, 2 Al at 2.88 Å, 6 Ho at 3.06–3.15 Å
   Ni (0.333, 0.667, 0.500): 3 Al at 2.73 Å, 6 Ho at 2.82 Å
   Ni (0.000, 0.000, 0.000): 6 Al at 2.51 Å, 3 Ho at 2.92 Å

3) Amm2, 51.8 Å³ per formula unit, energy above the lowest 22.9 kJ/mol; a = 8.524 Å, b = 5.361 Å, c = 9.067 Å
   Ho (0.292, 0.500, 0.160): 5 Ni at 2.89–3.08 Å, 7 Al at 3.08–3.22 Å, 4 Ho at 3.15–3.55 Å
   Ho (0.182, 0.500, 0.828): 7 Ni at 2.93–3.19 Å, 5 Al at 3.10–3.12 Å, 4 Ho at 3.11–3.22 Å
   Al (0.500, 0.500, 0.661): 2 Ni at 2.54 Å, 4 Al at 2.62–2.65 Å, 6 Ho at 3.10–3.22 Å
   Al (0.500, 0.247, 0.912): 2 Ni at 2.55 Å, 4 Al at 2.62–2.71 Å, 6 Ho at 3.12–3.19 Å
   Al (0.000, 0.500, 0.359): 6 Ni at 2.52–2.75 Å, 6 Ho at 3.08–3.11 Å
   Ni (0.000, 0.754, 0.096): 2 Al at 2.52–2.75 Å, 4 Ni at 2.64–2.74 Å, 6 Ho at 2.89–3.19 Å
   Ni (0.260, 0.500, 0.495): 4 Al at 2.53–2.55 Å, 2 Ni at 2.74 Å, 6 Ho at 3.05–3.15 Å


# Crystal structure (±0.05 eV per atom)

HoNiAl
Space group Amm2 (No. 38), 24 atoms in the conventional cell
Cell: a = 8.421 Å, b = 5.350 Å, c = 9.154 Å
Ho ×4 at 0.2960 0.0000 0.3333
Ho ×4 at 0.1769 0.0000 0.6688
Al ×4 at 0.2378 0.0000 0.9962
Al ×4 at 0.5000 0.2453 0.5870
Ni ×2 at 0.5000 0.0000 0.8333
Ni ×4 at 0.0000 0.7530 0.4152
Ni ×2 at 0.0000 0.0000 0.1657
Volume 51.5 Å³ per formula unit, formation energy -1.67 eV per formula unit


# HoX4Al8, X = Cr, Mn, Fe and Cu, space group I4/mmm (No. 139) (±0.05 eV/atom)

| compound | a (Å) | c (Å) | volume per formula unit (Å³) | shortest distance from X (Å) | formation energy from the elements (eV/atom) |
| --- | --- | --- | --- | --- | --- |
| HoCr4Al8 | 8.907 | 5.070 | 201.1 | 2.53 | -0.224 |
| HoMn4Al8 | 8.794 | 5.183 | 200.4 | 2.56 | -0.342 |
| HoFe4Al8 | 8.687 | 5.012 | 189.1 | 2.51 | -0.393 |
| HoCu4Al8 | 8.748 | 5.109 | 195.5 | 2.55 | -0.316 |